Relaxed crystal structures (calculated, machine-learned potential, ±5 kJ/mol per atom)

NdRh3Si2
Space group Imma (No. 74), 24 atoms in the conventional cell
Cell: a = 7.107 Å, b = 9.643 Å, c = 5.550 Å
Nd ×4 at 0.5000 0.2500 0.7874
Si ×8 at 0.5000 0.0781 0.3033
Rh ×8 at 0.2154 0.0000 0.5000
Rh ×4 at 0.2500 0.2500 0.2500
Volume 95.1 Å³ per formula unit, formation energy −616 kJ/mol

Nd2Rh3Si5
Space group Ibam (No. 72), 40 atoms in the conventional cell
Cell: a = 9.871 Å, b = 11.704 Å, c = 5.756 Å
Nd ×8 at 0.2322 0.8681 0.5000
Si ×8 at 0.5000 0.7779 0.2500
Si ×8 at 0.6562 0.1048 0.0000
Si ×4 at 0.0000 0.0000 0.7500
Rh ×8 at 0.3925 0.6391 0.5000
Rh ×4 at 0.5000 0.0000 0.7500
Volume 166.2 Å³ per formula unit, formation energy −953 kJ/mol

Nd2RhSi3
Space group P6/mmm (No. 191), 12 atoms in the conventional cell
Cell: a = 8.198 Å, c = 4.125 Å
Nd ×1 at 0.0000 0.0000 0.5000
Nd ×3 at 0.5000 0.0000 0.5000
Si ×6 at 0.8335 0.6671 0.0000
Rh ×2 at 0.6667 0.3333 0.0000
Volume 120.0 Å³ per formula unit, formation energy −557 kJ/mol

NdRhSi3
Space group I4mm (No. 107), 10 atoms in the conventional cell
Cell: a = 4.189 Å, c = 9.767 Å
Nd ×2 at 0.5000 0.5000 0.4992
Si ×2 at 0.0000 0.0000 0.4148
Si ×4 at 0.5000 0.0000 0.2630
Rh ×2 at 0.5000 0.5000 0.1541
Volume 85.7 Å³ per formula unit, formation energy −403 kJ/mol

NdRhSi2
Space group Cmcm (No. 63), 16 atoms in the conventional cell
Cell: a = 4.222 Å, b = 16.717 Å, c = 4.120 Å
Nd ×4 at 0.5000 0.8945 0.7500
Si ×4 at 0.5000 0.5391 0.7500
Si ×4 at 0.0000 0.7490 0.7500
Rh ×4 at 0.5000 0.6793 0.7500
Volume 72.7 Å³ per formula unit, formation energy −371 kJ/mol

NdRh2Si2
Space group I4/mmm (No. 139), 10 atoms in the conventional cell
Cell: a = 4.063 Å, c = 10.057 Å
Nd ×2 at 0.0000 0.0000 0.0000
Si ×4 at 0.0000 0.0000 0.6248
Rh ×4 at 0.5000 0.0000 0.7500
Volume 83.0 Å³ per formula unit, formation energy −540 kJ/mol